Crystal structures (calculated, ±3 kJ/mol per atom)

### AgLuW2O8
Space group C2/m (No. 12), 48 atoms in the conventional cell
Cell: a = 9.752 Å, b = 10.565 Å, c = 7.136 Å, β = 126.78 °
Lu ×4 at 0.5000 0.1916 0.5000
Ag ×4 at 0.6854 0.0000 0.0182
W ×4 at 0.2071 0.0000 0.4699
W ×4 at 0.5000 0.3331 0.0000
O ×8 at 0.2280 0.1256 0.2546
O ×8 at 0.4525 0.2325 0.1521
O ×8 at 0.8314 0.8682 0.4132
O ×4 at 0.9773 0.0000 0.1609
O ×4 at 0.5575 0.0000 0.3672
Volume 147.2 Å³ per formula unit, formation energy -2806 kJ/mol

### Na2YSnP3O12
Space group Cc (No. 9), 76 atoms in the conventional cell
Cell: a = 15.428 Å, b = 8.904 Å, c = 9.033 Å, β = 123.96 °
Na ×4 at 0.0119 0.5957 0.7604
Na ×4 at 0.7511 0.7254 0.5059
Y ×4 at 0.1079 0.2431 0.0645
Sn ×4 at 0.8990 0.7560 0.9454
P ×4 at 0.1460 0.3787 0.7324
P ×4 at 0.9875 0.9507 0.7440
P ×4 at 0.8650 0.4041 0.7729
O ×4 at 0.1218 0.3571 0.8711
O ×4 at 0.0432 0.0476 0.9069
O ×4 at 0.9563 0.3580 0.9549
O ×4 at 0.8814 0.6374 0.1224
O ×4 at 0.9291 0.9543 0.0712
O ×4 at 0.0504 0.6816 0.0502
O ×4 at 0.7659 0.6591 0.2435
O ×4 at 0.0666 0.1574 0.2501
O ×4 at 0.1621 0.4544 0.2244
O ×4 at 0.2414 0.2879 0.7712
O ×4 at 0.9029 0.8545 0.7423
O ×4 at 0.8603 0.5787 0.7663
Volume 257.3 Å³ per formula unit, formation energy -4956 kJ/mol

Crystal structures (±6 kJ/mol per atom)

### Ta3VSe6
Space group P6_322 (No. 182), 20 atoms in the conventional cell
Cell: a = 5.960 Å, c = 12.758 Å
Ta ×2 at 0.0000 0.0000 0.0000; neighbours 6 Se at 2.58 Å
Ta ×4 at 0.6667 0.3333 0.5005; neighbours 6 Se at 2.58–2.61 Å
V ×2 at 0.6667 0.3333 0.7500; neighbours 6 Se at 2.53 Å
Se ×12 at 0.3277 0.9944 0.8696; neighbours 1 V at 2.53 Å, 3 Ta at 2.58–2.61 Å
Volume 196.3 Å³ per formula unit, formation energy -974 kJ/mol

### PuAu2Sn
Space group Fm-3m (No. 225), 16 atoms in the conventional cell
Cell: a = 6.983 Å
Pu ×4 at 0.5000 0.5000 0.5000; neighbours 8 Au at 3.02 Å, 6 Sn at 3.49 Å
Sn ×4 at 0.0000 0.0000 0.0000; neighbours 8 Au at 3.02 Å, 6 Pu at 3.49 Å
Au ×8 at 0.2500 0.2500 0.2500; neighbours 4 Sn at 3.02 Å, 4 Pu at 3.02 Å
Volume 85.1 Å³ per formula unit, formation energy -200 kJ/mol

### NdTa3O9
Space group P2_1 (No. 4), 26 atoms in the conventional cell
Cell: a = 5.359 Å, b = 7.533 Å, c = 8.173 Å, β = 92.40 °
Nd ×2 at 0.9662 0.7481 0.5641; neighbours 9 O at 2.42–3.31 Å
Ta ×2 at 0.4726 0.4898 0.7000; neighbours 6 O at 1.84–2.19 Å
Ta ×2 at 0.9939 0.5175 0.0020; neighbours 6 O at 1.84–2.08 Å
Ta ×2 at 0.4738 0.0039 0.6987; neighbours 6 O at 1.84–2.18 Å
O ×2 at 0.5623 0.7480 0.6878; neighbours 2 Ta at 1.99–2.01 Å, 2 Nd at 2.43–3.31 Å
O ×2 at 0.9057 0.7522 0.0182; neighbours 2 Ta at 1.84–2.08 Å
O ×2 at 0.3507 0.2479 0.6600; neighbours 2 Ta at 1.96–1.97 Å, 1 Nd at 2.45 Å
O ×2 at 0.7360 0.0353 0.5321; neighbours 2 Ta at 2.01–2.19 Å, 2 Nd at 2.42–2.50 Å
O ×2 at 0.1526 0.5577 0.7866; neighbours 2 Ta at 1.95–2.01 Å, 1 Nd at 2.49 Å
O ×2 at 0.8483 0.4416 0.2138; neighbours 2 Ta at 1.95–2.01 Å, 1 Nd at 2.50 Å
O ×2 at 0.6795 0.0504 0.8792; neighbours 2 Ta at 1.84–1.98 Å
O ×2 at 0.3187 0.9468 0.1205; neighbours 2 Ta at 1.84–1.99 Å
O ×2 at 0.7354 0.4608 0.5328; neighbours 2 Ta at 2.02–2.18 Å, 2 Nd at 2.42–2.50 Å
Volume 164.8 Å³ per formula unit, formation energy -4136 kJ/mol

### CeNi2Zn
Space group P6_3/mmc (No. 194), 24 atoms in the conventional cell
Cell: a = 5.216 Å, c = 16.180 Å
Ce ×4 at 0.6667 0.3333 0.4547; neighbours 9 Ni at 2.92–3.16 Å, 3 Zn at 3.10 Å, 4 Ce at 3.31–3.35 Å
Ce ×2 at 0.6667 0.3333 0.2500; neighbours 6 Zn at 3.01 Å, 12 Ni at 3.28 Å, 2 Ce at 3.31 Å
Zn ×2 at 0.6667 0.3333 0.7500; neighbours 6 Ni at 2.49 Å, 3 Ce at 3.01 Å, 3 Zn at 3.01 Å
Zn ×2 at 0.0000 0.0000 0.7500; neighbours 6 Ni at 2.51 Å, 3 Ce at 3.01 Å, 3 Zn at 3.01 Å
Zn ×2 at 0.0000 0.0000 0.0000; neighbours 6 Ni at 2.55 Å, 6 Ce at 3.10 Å
Ni ×12 at 0.8322 0.6644 0.8734; neighbours 3 Zn at 2.49–2.55 Å, 4 Ni at 2.59–2.63 Å, 5 Ce at 2.92–3.28 Å
Volume 63.5 Å³ per formula unit, formation energy -153 kJ/mol

### Al2O3
Space group P1 (No. 1), 100 atoms in the conventional cell
Cell: a = 10.068 Å, b = 10.144 Å, c = 10.369 Å, α = 93.53 °, β = 90.14 °, γ = 92.29 °
Al: neighbours 4 to 5 O at 1.65–2.27 Å
O: neighbours 2 to 4 Al at 1.65–2.27 Å
Volume 52.8 Å³ per formula unit, formation energy -1563 kJ/mol

### Pm2W3O12
Space group C2/c (No. 15), 68 atoms in the conventional cell
Cell: a = 7.707 Å, b = 11.480 Å, c = 11.445 Å, β = 109.43 °
Pm ×8 at 0.8340 0.3767 0.9059; neighbours 8 O at 2.37–2.46 Å
W ×8 at 0.6447 0.3939 0.5496; neighbours 5 O at 1.74–2.14 Å
W ×4 at 0.0000 0.6327 0.7500; neighbours 4 O at 1.76–1.81 Å
O ×8 at 0.1264 0.7101 0.8905; neighbours 1 W at 1.81 Å, 2 Pm at 2.46 Å
O ×8 at 0.6661 0.0435 0.7208; neighbours 1 W at 1.76 Å, 1 Pm at 2.40 Å
O ×8 at 0.8628 0.4516 0.5404; neighbours 1 W at 1.84 Å, 2 Pm at 2.37–2.46 Å
O ×8 at 0.5596 0.4632 0.9227; neighbours 2 W at 1.88–2.14 Å, 1 Pm at 2.40 Å
O ×8 at 0.7223 0.3204 0.6951; neighbours 1 W at 1.78 Å, 1 Pm at 2.37 Å
O ×8 at 0.4468 0.7145 0.5605; neighbours 1 W at 1.74 Å, 1 Pm at 2.46 Å
Volume 238.7 Å³ per formula unit, formation energy -4584 kJ/mol